## Crystal structures (calculated, ±1.2 kcal/mol per atom)

NdB12
Space group Fm-3m (No. 225), 52 atoms in the conventional cell
Cell: a = 7.525 Å
Nd ×4 at 0.5000 0.5000 0.5000
B ×48 at 0.3313 0.0000 0.3313
Volume 106.5 Å³ per formula unit, formation energy -71 kcal/mol
Same arrangement of atoms: PrB12, UB12, GdB12, YB12

HoAg
Space group Pm-3m (No. 221), 2 atoms in the conventional cell
Cell: a = 3.576 Å
Ho ×1 at 0.5000 0.5000 0.5000
Ag ×1 at 0.0000 0.0000 0.0000
Volume 45.7 Å³ per formula unit, formation energy -14 kcal/mol
Same arrangement of atoms: YIr, ZrPd, ScCu, MgCu